# Relaxed crystal structures (calculated, machine-learned potential, ±0.05 eV per atom)

Ce12C6I17
Space group C2/c (No. 15), 140 atoms in the conventional cell
Cell: a = 19.689 Å, b = 12.465 Å, c = 19.030 Å, β = 90.46 °
Ce ×8; neighbours 1 C at 2.32 Å, 5 I at 3.11–3.26 Å
Ce ×8; neighbours 2 C at 2.56–2.59 Å, 5 I at 3.05–3.70 Å
Ce ×8; neighbours 4 C at 2.63–2.82 Å, 4 I at 3.16–3.63 Å
Ce ×8; neighbours 1 C at 2.30 Å, 5 I at 3.16–3.27 Å
Ce ×8; neighbours 3 C at 2.35–2.70 Å, 4 I at 3.18–3.33 Å
Ce ×8; neighbours 4 C at 2.70–2.80 Å, 4 I at 3.28–3.33 Å
C ×8; neighbours 1 C at 1.41 Å, 5 Ce at 2.35–2.80 Å
C ×8; neighbours 1 C at 1.40 Å, 5 Ce at 2.30–2.76 Å
C ×8; neighbours 1 C at 1.41 Å, 5 Ce at 2.32–2.82 Å
I ×8; neighbours 3 Ce at 3.16–3.32 Å
I ×8; neighbours 3 Ce at 3.12–3.27 Å
I ×8; neighbours 4 Ce at 3.23–3.70 Å
I ×8; neighbours 3 Ce at 3.18–3.33 Å
I ×8; neighbours 3 Ce at 3.14–3.30 Å
I ×8; neighbours 3 Ce at 3.16–3.24 Å
I ×8; neighbours 2 Ce at 3.05–3.28 Å
I ×8; neighbours 4 Ce at 3.16–3.33 Å
I ×4; neighbours 4 Ce at 3.11–3.63 Å
Volume 1167.7 Å³ per formula unit, formation energy -47.55 eV per formula unit

---

HgMoO4
Space group C2/c (No. 15), 24 atoms in the conventional cell
Cell: a = 11.255 Å, b = 6.044 Å, c = 5.132 Å, β = 112.12 °
Hg ×4; neighbours 6 O at 2.02–2.75 Å
Mo ×4; neighbours 6 O at 1.72–2.22 Å
O ×8; neighbours 1 Mo at 1.72 Å, 2 Hg at 2.67–2.75 Å
O ×8; neighbours 2 Mo at 1.94–2.22 Å, 1 Hg at 2.02 Å
Volume 80.8 Å³ per formula unit, formation energy -9.22 eV per formula unit

---

MgNi5
Space group R32 (No. 155), 18 atoms in the conventional cell
Cell: a = 4.393 Å, c = 12.356 Å
Mg ×3; neighbours 12 Ni at 2.54 Å
Ni ×9; neighbours 10 Ni at 2.47–2.57 Å, 2 Mg at 2.54 Å
Ni ×6; neighbours 9 Ni at 2.51–2.54 Å, 3 Mg at 2.54 Å
Volume 68.8 Å³ per formula unit, formation energy -0.02 eV per formula unit

---

AsS7IF6
Space group P-1 (No. 2), 90 atoms in the conventional cell
Cell: a = 11.350 Å, b = 11.605 Å, c = 15.291 Å, α = 76.65 °, β = 75.41 °, γ = 73.33 °
As ×2; neighbours 6 F at 1.72–1.73 Å
As ×2; neighbours 6 F at 1.71–1.74 Å
As ×2; neighbours 6 F at 1.71–1.74 Å
S ×2; neighbours 2 S at 2.02–2.09 Å
S ×2; neighbours 2 S at 2.07–2.34 Å, 1 I at 2.34 Å
S ×2; neighbours 2 S at 1.92–2.21 Å
S ×2; neighbours 2 S at 1.98–2.11 Å
S ×2; neighbours 2 S at 1.92–2.21 Å
S ×2; neighbours 2 S at 2.02–2.11 Å
S ×2; neighbours 2 S at 1.98–2.21 Å
S ×2; neighbours 2 S at 2.09–2.31 Å, 1 I at 2.35 Å
S ×2; neighbours 2 S at 1.98–2.21 Å
S ×2; neighbours 2 S at 1.92–2.31 Å
S ×2; neighbours 2 S at 1.92–2.21 Å
S ×2; neighbours 2 S at 1.98–2.21 Å
S ×2; neighbours 2 S at 2.02–2.07 Å
S ×2; neighbours 2 S at 2.08–2.34 Å, 1 I at 2.35 Å
S ×2; neighbours 2 S at 1.98–2.11 Å
S ×2; neighbours 2 S at 1.92–2.34 Å
S ×2; neighbours 2 S at 1.92–2.34 Å
S ×2; neighbours 2 S at 2.01–2.11 Å
S ×2; neighbours 2 S at 2.01–2.08 Å
S ×2; neighbours 2 S at 2.02–2.10 Å
S ×2; neighbours 2 S at 1.98–2.10 Å
I ×2; neighbours 1 S at 2.35 Å
I ×2; neighbours 1 S at 2.34 Å
I ×2; neighbours 1 S at 2.35 Å
F ×2; neighbours 1 As at 1.73 Å
F ×2; neighbours 1 As at 1.74 Å
F ×2; neighbours 1 As at 1.71 Å
F ×2; neighbours 1 As at 1.72 Å
F ×2; neighbours 1 As at 1.72 Å
F ×2; neighbours 1 As at 1.74 Å
F ×2; neighbours 1 As at 1.72 Å
F ×2; neighbours 1 As at 1.72 Å
F ×2; neighbours 1 As at 1.71 Å
F ×2; neighbours 1 As at 1.72 Å
F ×2; neighbours 1 As at 1.74 Å
F ×2; neighbours 1 As at 1.73 Å
F ×2; neighbours 1 As at 1.73 Å
F ×2; neighbours 1 As at 1.73 Å
F ×2; neighbours 1 As at 1.72 Å
F ×2; neighbours 1 As at 1.71 Å
F ×2; neighbours 1 As at 1.73 Å
F ×2; neighbours 1 As at 1.73 Å
Volume 306.6 Å³ per formula unit, formation energy -16.02 eV per formula unit